Lowest-energy products of mixtures of solids, 0 K (computed)

SrO + Ta2O5 ⟶ SrTa2O6
Formation energies (kJ/mol): SrO -593; Ta2O5 -2072; SrTa2O6 -2866.
ΔE = 1×(-2866) − 1×(-593) − 1×(-2072) = -201 ± 14 kJ/mol

SiBr4 + ZrBr4: no products of lower energy found

2 HI + Ba ⟶ H2 + BaI2
Formation energies (kJ/mol): HI 0.2; Ba 0.0; H2 0.0; BaI2 -610.2.
ΔE = 1×(0.0) + 1×(-610.2) − 2×(0.2) − 1×(0.0) ≈ -611 ± 30 kJ/mol

HfI4 + Fe: no products of lower energy found

PdSe + Eu ⟶ Pd + EuSe
Formation energies (kJ/mol): PdSe -75; Eu 0; Pd 0; EuSe -457.
ΔE = 1×(0) + 1×(-457) − 1×(-75) − 1×(0) = -382 ± 11 kJ/mol

H2S + MgS: no products of lower energy found

2 TlI + PtI4 ⟶ Tl2PtI6
Formation energies (kJ/mol): TlI -123.5; PtI4 -61.1; Tl2PtI6 -348.8.
ΔE = 1×(-348.8) − 2×(-123.5) − 1×(-61.1) ≈ -41 ± 6 kJ/mol

3 Re2O7 + 14 Lu ⟶ 6 Re + 7 Lu2O3
Formation energies (kJ/mol): Re2O7 -1286.8; Lu 0.0; Re 0.0; Lu2O3 -1917.4.
ΔE = 6×(0.0) + 7×(-1917.4) − 3×(-1286.8) − 14×(0.0) ≈ -9561 ± 80 kJ/mol

PCl5 + GdCl3: no products of lower energy found

Cs2S + 3 Tl2S ⟶ 4 Tl + 2 CsTlS2
Formation energies (kJ/mol): Cs2S -361.1; Tl2S -84.1; Tl 0.0; CsTlS2 -318.6.
ΔE = 4×(0.0) + 2×(-318.6) − 1×(-361.1) − 3×(-84.1) ≈ -24 ± 40 kJ/mol


PCl3 + NiCl2: no products of lower energy found
NdCl3 + MoCl6: no products of lower energy found
PdI2 + SmI3: no products of lower energy found
Ho2O3 + Rb: no products of lower energy found
Tb2Te3 + Li2Te: no products of lower energy found
EuO + Ac2O3: no products of lower energy found


Tc2O7 + Fe2O3: no products of lower energy found

BaCl2 + 2 Cs → Ba + 2 CsCl
Formation energies (eV): BaCl2 −8.966; Cs 0.000; Ba 0.000; CsCl −4.601.
ΔE = 1×(0.000) + 2×(−4.601) − 1×(−8.966) − 2×(0.000) ≈ −0.24 ± 0.1 eV

3 RuF4 + 4 Er → 3 Ru + 4 ErF3
Formation energies (eV): RuF4 −8.230; Er 0.000; Ru 0.000; ErF3 −17.693.
ΔE = 3×(0.000) + 4×(−17.693) − 3×(−8.230) − 4×(0.000) ≈ −46.08 ± 0.4 eV

Yb2O3 + Np: no products of lower energy found

AsF3 + 2 RuF4 → AsF5 + 2 RuF3
Formation energies (eV): AsF3 −9.006; RuF4 −8.230; AsF5 −13.223; RuF3 −6.595.
ΔE = 1×(−13.223) + 2×(−6.595) − 1×(−9.006) − 2×(−8.230) ≈ −0.95 ± 0.1 eV

TbF3 + Xe: no products of lower energy found

PdF2 + Fe → Pd + FeF2
Formation energies (eV): PdF2 −3.74; Fe 0.00; Pd 0.00; FeF2 −7.40.
ΔE = 1×(0.00) + 1×(−7.40) − 1×(−3.74) − 1×(0.00) = −3.66 ± 0.08 eV

Yb2S3 + 2 Pm → Yb + 2 PmS + YbS
Formation energies (eV): Yb2S3 −10.224; Pm 0.000; Yb 0.000; PmS −4.790; YbS −4.768.
ΔE = 1×(0.000) + 2×(−4.790) + 1×(−4.768) − 1×(−10.224) − 2×(0.000) ≈ −4.12 ± 0.2 eV


GaI3 + TmI3: no products of lower energy found
Lu2O3 + HgO: no products of lower energy found